Relaxed crystal structures (calculated, machine-learned potential, ±5 kJ/mol per atom)

### Pd5B
Space group P2_1/c (No. 14), 24 atoms in the conventional cell
Cell: a = 6.290 Å, b = 8.063 Å, c = 8.920 Å, β = 134.60 °
B ×4; neighbours 6 Pd at 2.02–2.11 Å
Pd ×4; neighbours 1 B at 2.03 Å, 12 Pd at 2.75–2.95 Å
Pd ×4; neighbours 2 B at 2.10 Å, 12 Pd at 2.77–2.92 Å
Pd ×4; neighbours 1 B at 2.02 Å, 12 Pd at 2.77–2.95 Å
Pd ×4; neighbours 1 B at 2.04 Å, 12 Pd at 2.76–2.94 Å
Pd ×4; neighbours 1 B at 2.05 Å, 12 Pd at 2.75–2.92 Å
Volume 80.5 Å³ per formula unit, formation energy -121 kJ/mol

### ScPtIn
Space group P-62m (No. 189), 9 atoms in the conventional cell
Cell: a = 7.527 Å, c = 3.451 Å
Sc ×3; neighbours 5 Pt at 2.88–2.98 Å, 6 In at 3.02–3.16 Å, 6 Sc at 3.45–4.00 Å
In ×3; neighbours 4 Pt at 2.69–2.76 Å, 6 Sc at 3.02–3.16 Å, 2 In at 3.45 Å
Pt ×2; neighbours 3 In at 2.76 Å, 6 Sc at 2.88 Å
Pt ×1; neighbours 6 In at 2.69 Å, 3 Sc at 2.98 Å
Volume 56.4 Å³ per formula unit, formation energy -283 kJ/mol
Same arrangement of atoms: HfRhSn, TbPdTl

### Hf9Re4Co
Space group P6_3/mmc (No. 194), 28 atoms in the conventional cell
Cell: a = 8.542 Å, c = 8.423 Å
Hf ×12; neighbours 1 Co at 2.56 Å, 4 Re at 2.91–3.02 Å, 9 Hf at 3.10–3.44 Å
Hf ×6; neighbours 2 Re at 2.87 Å, 1 Co at 3.08 Å, 10 Hf at 3.15–3.23 Å
Co ×2; neighbours 9 Hf at 2.56–3.08 Å
Re ×6; neighbours 4 Re at 2.66–2.82 Å, 8 Hf at 2.87–3.02 Å
Re ×2; neighbours 6 Re at 2.66 Å, 6 Hf at 2.99 Å
Volume 266.1 Å³ per formula unit, formation energy -455 kJ/mol
Same arrangement of atoms: Zr9Mo4B, Zr9Mo4Ni, Hf9W4P, Zr9Re4P

### ZnCu2O4
Space group C222_1 (No. 20), 28 atoms in the conventional cell
Cell: a = 3.304 Å, b = 9.866 Å, c = 8.509 Å
Zn ×4; neighbours 6 O at 2.04–2.27 Å
Cu ×8; neighbours 4 O at 1.83–1.87 Å
O ×8; neighbours 2 Cu at 1.83 Å, 1 Zn at 2.05 Å
O ×4; neighbours 2 Cu at 1.87 Å, 2 Zn at 2.04 Å
O ×4; neighbours 2 Cu at 1.84 Å, 2 Zn at 2.27 Å
Volume 69.4 Å³ per formula unit, formation energy -614 kJ/mol